Crystal structures (calculated, machine-learned potential, ±0.05 eV per atom)

SrGaH4
Space group Pmmn (No. 59), 24 atoms in the conventional cell
Cell: a = 4.821 Å, b = 8.439 Å, c = 8.377 Å
Sr ×4; neighbours 8 H at 2.45–2.56 Å
Ga ×2; neighbours 4 H at 1.58 Å
Ga ×2; neighbours 4 H at 1.66–2.06 Å
H ×4; neighbours 1 Ga at 1.66 Å, 2 Sr at 2.45 Å
H ×4; neighbours 1 Ga at 1.59 Å, 2 Sr at 2.55 Å
H ×4; neighbours 1 Ga at 1.58 Å, 1 Sr at 2.50 Å
H ×4; neighbours 1 Ga at 2.06 Å, 3 Sr at 2.52–2.56 Å
Volume 85.2 Å³ per formula unit, formation energy -1.57 eV per formula unit

Na5GdO4
Space group P4_2/nmc (No. 137), 80 atoms in the conventional cell
Cell: a = 14.867 Å, c = 5.477 Å
Na ×8; neighbours 4 O at 2.21–2.47 Å
Na ×16; neighbours 4 O at 2.23–2.48 Å
Na ×8; neighbours 4 O at 2.34–2.37 Å
Na ×4; neighbours 4 O at 2.29–2.38 Å
Na ×2; neighbours 4 O at 2.35 Å
Na ×2; neighbours 4 O at 2.40 Å
Gd ×8; neighbours 4 O at 2.20–2.25 Å
O ×16; neighbours 1 Gd at 2.21 Å, 5 Na at 2.21–2.47 Å
O ×8; neighbours 1 Gd at 2.25 Å, 6 Na at 2.29–2.48 Å
O ×8; neighbours 1 Gd at 2.20 Å, 4 Na at 2.35–2.40 Å
Volume 151.3 Å³ per formula unit, formation energy -19.80 eV per formula unit
Same arrangement of atoms: Li5SbS4, Na5LaO4, Li5BiS4

Sc2MnSn
Space group Fm-3m (No. 225), 16 atoms in the conventional cell
Cell: a = 6.875 Å
Sc ×8; neighbours 4 Sn at 2.98 Å, 4 Mn at 2.98 Å, 6 Sc at 3.44 Å
Mn ×4; neighbours 8 Sc at 2.98 Å, 6 Sn at 3.44 Å
Sn ×4; neighbours 8 Sc at 2.98 Å, 6 Mn at 3.44 Å
Volume 81.2 Å³ per formula unit, formation energy -1.40 eV per formula unit
Same arrangement of atoms: MgPd2Ga, FeCo2In, TiNbRu2, Dy2IrCu

Ni3ZnC
Space group Pm-3m (No. 221), 5 atoms in the conventional cell
Cell: a = 3.760 Å
Zn ×1; neighbours 12 Ni at 2.66 Å
Ni ×3; neighbours 2 C at 1.88 Å, 8 Ni at 2.66 Å, 4 Zn at 2.66 Å
C ×1; neighbours 6 Ni at 1.88 Å
Volume 53.2 Å³ per formula unit, formation energy -0.45 eV per formula unit
Same arrangement of atoms: PbNd3N, Lu3InN, Mn3IrN, Cu3PdN

Na2LuMoPO8
Space group Ibca (No. 73), 104 atoms in the conventional cell
Cell: a = 6.749 Å, b = 11.916 Å, c = 17.896 Å
Na ×16; neighbours 6 O at 2.27–2.89 Å
Lu ×8; neighbours 8 O at 2.21–2.38 Å
Mo ×8; neighbours 4 O at 1.75–1.78 Å
P ×8; neighbours 4 O at 1.53 Å
O ×16; neighbours 1 P at 1.53 Å, 2 Na at 2.34–2.41 Å, 1 Lu at 2.37 Å
O ×16; neighbours 1 Mo at 1.75 Å, 2 Na at 2.27–2.66 Å
O ×16; neighbours 1 P at 1.54 Å, 2 Lu at 2.21–2.38 Å, 1 Na at 2.85 Å
O ×16; neighbours 1 Mo at 1.78 Å, 1 Lu at 2.24 Å, 1 Na at 2.89 Å
Volume 179.9 Å³ per formula unit, formation energy -35.50 eV per formula unit

ReSi2
Space group I4/mmm (No. 139), 6 atoms in the conventional cell
Cell: a = 3.173 Å, c = 7.745 Å
Re ×2; neighbours 10 Si at 2.57–2.59 Å, 4 Re at 3.17 Å
Si ×4; neighbours 5 Re at 2.57–2.59 Å, 5 Si at 2.58–2.61 Å
Volume 39.0 Å³ per formula unit, formation energy -0.40 eV per formula unit
Same arrangement of atoms: ErAu2, HoAg2, TmAu2, TaNi2


Crystal structure (±5 kJ/mol per atom)

### CeSiAs3
Space group Pna2_1 (No. 33), 40 atoms in the conventional cell
Cell: a = 5.954 Å, b = 26.221 Å, c = 5.870 Å
Ce ×4 at 0.5180 0.9104 0.7524
Ce ×4 at 0.0205 0.9053 0.2519
Si ×4 at 0.4323 0.7943 0.3391
Si ×4 at 0.1081 0.7923 0.8372
As ×4 at 0.0141 0.8756 0.7488
As ×4 at 0.5242 0.8775 0.2492
As ×4 at 0.7894 0.9984 0.4729
As ×4 at 0.2124 0.0015 0.5372
As ×4 at 0.0544 0.7878 0.2350
As ×4 at 0.4872 0.7906 0.7364
Volume 114.6 Å³ per formula unit, formation energy -361 kJ/mol